## Crystal structures (calculated, ±0.03 eV/atom)

FeO4F2
Space group P1 (No. 1), 28 atoms in the conventional cell
Cell: a = 3.810 Å, b = 8.057 Å, c = 13.504 Å, α = 103.73 °, β = 90.47 °, γ = 101.61 °
Fe ×1 at 0.0027 0.1186 0.1377; neighbours 4 F at 1.79–1.97 Å, 2 O at 2.11–2.17 Å
Fe ×1 at 0.8292 0.7390 0.8999; neighbours 3 O at 1.85–2.51 Å, 3 F at 1.90–1.97 Å
Fe ×1 at 0.1300 0.9097 0.6126; neighbours 4 F at 1.77–1.96 Å, 1 O at 1.93 Å
Fe ×1 at 0.0351 0.6866 0.3260; neighbours 3 F at 1.88–1.91 Å, 2 O at 1.95 Å
O ×1 at 0.9210 0.9512 0.2436; neighbours 1 O at 1.31 Å, 1 Fe at 2.17 Å
O ×1 at 0.6899 0.4686 0.7875; neighbours 1 O at 1.20 Å, 1 Fe at 2.30 Å
O ×1 at 0.1123 0.7959 0.7234; neighbours 1 O at 1.36 Å, 1 Fe at 1.93 Å
O ×1 at 0.8981 0.4368 0.2631; neighbours 1 O at 1.31 Å, 1 Fe at 1.95 Å
O ×1 at 0.5810 0.5652 0.0906; neighbours 1 O at 1.20 Å
O ×1 at 0.4769 0.0685 0.9157; neighbours 1 O at 1.20 Å
O ×1 at 0.4494 0.4808 0.5667; neighbours 1 O at 1.21 Å
O ×1 at 0.7066 0.1157 0.4582; neighbours 1 O at 1.21 Å
O ×1 at 0.5413 0.1720 0.4016; neighbours 1 O at 1.21 Å
O ×1 at 0.2006 0.4817 0.5113; neighbours 1 O at 1.21 Å
O ×1 at 0.5118 0.1663 0.8599; neighbours 1 O at 1.20 Å
O ×1 at 0.7178 0.5257 0.0108; neighbours 1 O at 1.20 Å, 1 Fe at 2.51 Å
O ×1 at 0.1182 0.3331 0.2666; neighbours 1 O at 1.31 Å, 1 Fe at 2.11 Å
O ×1 at 0.8544 0.8363 0.7886; neighbours 1 O at 1.36 Å, 1 Fe at 1.85 Å
O ×1 at 0.8949 0.4166 0.7261; neighbours 1 O at 1.20 Å
O ×1 at 0.1208 0.8340 0.2293; neighbours 1 O at 1.31 Å, 1 Fe at 1.95 Å
F ×1 at 0.4973 0.1054 0.1560; neighbours 2 Fe at 1.93 Å
F ×1 at 0.3028 0.6859 0.9048; neighbours 2 Fe at 1.94–1.97 Å
F ×1 at 0.6121 0.8681 0.6007; neighbours 2 Fe at 1.93 Å
F ×1 at 0.5296 0.6757 0.3242; neighbours 2 Fe at 1.90 Å
F ×1 at 0.0596 0.2637 0.0548; neighbours 1 Fe at 1.79 Å
F ×1 at 0.8973 0.9001 0.0295; neighbours 2 Fe at 1.90–1.97 Å
F ×1 at 0.2269 0.1416 0.6457; neighbours 1 Fe at 1.77 Å
F ×1 at 0.0824 0.8050 0.4652; neighbours 2 Fe at 1.88–1.96 Å
Volume 98.4 Å³ per formula unit, formation energy -0.981 eV/atom

---

Fe6O11F
Space group Cm (No. 8), 36 atoms in the conventional cell
Cell: a = 8.706 Å, b = 6.416 Å, c = 7.150 Å, β = 116.18 °
Fe ×2 at 0.1684 0.5000 0.1612; neighbours 6 O at 1.86–2.15 Å
Fe ×2 at 0.8356 0.5000 0.3313; neighbours 6 O at 1.82–2.02 Å
Fe ×2 at 0.1531 0.5000 0.6676; neighbours 5 O at 1.80–2.00 Å, 1 F at 1.98 Å
Fe ×2 at 0.8307 0.5000 0.8430; neighbours 6 O at 1.86–2.11 Å
Fe ×2 at 0.5093 0.5000 0.4885; neighbours 5 O at 1.86–1.92 Å, 1 F at 2.15 Å
Fe ×2 at 0.5011 0.5000 0.0093; neighbours 5 O at 1.89–1.99 Å, 1 F at 2.02 Å
O ×4 at 0.8361 0.8141 0.3296; neighbours 3 Fe at 1.86–2.02 Å
O ×4 at 0.1666 0.8115 0.6708; neighbours 3 Fe at 1.86–2.00 Å
O ×2 at 0.7376 0.5000 0.0480; neighbours 3 Fe at 1.82–1.96 Å
O ×2 at 0.0611 0.5000 0.3800; neighbours 3 Fe at 1.84–2.15 Å
O ×2 at 0.2603 0.5000 0.9475; neighbours 3 Fe at 1.80–2.01 Å
O ×2 at 0.9322 0.5000 0.6233; neighbours 3 Fe at 1.81–2.11 Å
O ×2 at 0.6163 0.5000 0.3041; neighbours 3 Fe at 1.83–1.92 Å
O ×4 at 0.9994 0.6900 0.0000; neighbours 3 Fe at 1.86–1.99 Å
F ×2 at 0.3901 0.5000 0.6953; neighbours 3 Fe at 1.98–2.15 Å
Volume 179.2 Å³ per formula unit, formation energy -1.391 eV/atom

---

Fe5O2F8
Space group P1 (No. 1), 30 atoms in the conventional cell
Cell: a = 4.670 Å, b = 7.842 Å, c = 9.895 Å, α = 71.91 °, β = 89.53 °, γ = 89.76 °
Fe ×1 at 0.5306 0.6890 0.8821; neighbours 2 O at 1.84 Å, 4 F at 1.99–2.17 Å
Fe ×1 at 0.4850 0.9052 0.2959; neighbours 1 O at 1.97 Å, 5 F at 2.06–2.12 Å
Fe ×1 at 0.5117 0.0822 0.7034; neighbours 1 O at 1.93 Å, 5 F at 2.06–2.16 Å
Fe ×1 at 0.5144 0.3135 0.0861; neighbours 1 O at 1.91 Å, 5 F at 2.07–2.14 Å
Fe ×1 at 0.4806 0.4971 0.5018; neighbours 1 O at 1.96 Å, 5 F at 2.00–2.13 Å
Fe ×1 at 0.9842 0.3934 0.8067; neighbours 1 O at 1.92 Å, 5 F at 2.06–2.14 Å
Fe ×1 at 0.9762 0.8056 0.6007; neighbours 1 O at 1.91 Å, 5 F at 2.01–2.19 Å
Fe ×1 at 0.0161 0.2241 0.3961; neighbours 1 O at 1.87 Å, 5 F at 1.95–2.07 Å
Fe ×1 at 0.0345 0.6097 0.2157; neighbours 2 O at 1.88 Å, 4 F at 1.98–2.19 Å
Fe ×1 at 0.0140 0.9817 0.0153; neighbours 1 O at 1.86 Å, 5 F at 1.95–2.02 Å
O ×1 at 0.1952 0.4427 0.3774; neighbours 3 Fe at 1.87–1.96 Å
O ×1 at 0.1884 0.8402 0.1806; neighbours 3 Fe at 1.86–1.97 Å
O ×1 at 0.6916 0.8536 0.7242; neighbours 3 Fe at 1.85–1.93 Å
O ×1 at 0.6976 0.4661 0.9187; neighbours 3 Fe at 1.84–1.92 Å
F ×1 at 0.1980 0.2144 0.9854; neighbours 3 Fe at 1.96–2.14 Å
F ×1 at 0.1943 0.0567 0.5620; neighbours 3 Fe at 1.95–2.15 Å
F ×1 at 0.2041 0.6344 0.7750; neighbours 3 Fe at 1.99–2.12 Å
F ×1 at 0.2846 0.9163 0.8878; neighbours 3 Fe at 1.95–2.16 Å
F ×1 at 0.3032 0.3178 0.6917; neighbours 3 Fe at 2.06–2.13 Å
F ×1 at 0.2812 0.5544 0.0704; neighbours 3 Fe at 1.98–2.17 Å
F ×1 at 0.2977 0.1606 0.2681; neighbours 3 Fe at 1.98–2.12 Å
F ×1 at 0.2965 0.7489 0.4838; neighbours 3 Fe at 2.01–2.11 Å
F ×1 at 0.7061 0.2564 0.5202; neighbours 3 Fe at 1.96–2.12 Å
F ×1 at 0.7018 0.6641 0.3215; neighbours 3 Fe at 1.98–2.12 Å
F ×1 at 0.7057 0.0629 0.1173; neighbours 3 Fe at 1.97–2.09 Å
F ×1 at 0.8035 0.5515 0.6133; neighbours 3 Fe at 2.00–2.12 Å
F ×1 at 0.8030 0.9900 0.4038; neighbours 3 Fe at 2.06–2.19 Å
F ×1 at 0.8114 0.1345 0.8402; neighbours 3 Fe at 2.02–2.12 Å
F ×1 at 0.7847 0.7586 0.0301; neighbours 3 Fe at 2.02–2.19 Å
F ×1 at 0.8042 0.3742 0.2249; neighbours 3 Fe at 2.00–2.12 Å
Volume 172.2 Å³ per formula unit, formation energy -2.288 eV/atom

---

Fe10O11F9
Space group P1 (No. 1), 30 atoms in the conventional cell
Cell: a = 4.629 Å, b = 4.636 Å, c = 14.978 Å, α = 90.04 °, β = 90.05 °, γ = 94.55 °
Fe ×1 at 0.9941 0.0166 0.3085; neighbours 3 O at 1.88–1.90 Å, 3 F at 2.01–2.15 Å
Fe ×1 at 0.0018 0.0016 0.1017; neighbours 2 O at 1.88 Å, 4 F at 1.97–2.05 Å
Fe ×1 at 0.0014 0.0009 0.8966; neighbours 2 O at 1.91 Å, 4 F at 1.95–2.00 Å
Fe ×1 at 0.9941 0.0135 0.6941; neighbours 3 O at 1.86–1.94 Å, 3 F at 1.98–2.08 Å
Fe ×1 at 0.9459 0.9998 0.5005; neighbours 3 O at 1.85–1.91 Å, 3 F at 2.00–2.15 Å
Fe ×1 at 0.4974 0.5053 0.1993; neighbours 4 O at 1.93–1.99 Å, 2 F at 2.06–2.09 Å
Fe ×1 at 0.4978 0.5040 0.8008; neighbours 4 O at 1.85–1.88 Å, 2 F at 2.08–2.10 Å
Fe ×1 at 0.5017 0.5018 0.0004; neighbours 4 O at 1.92–1.99 Å, 2 F at 2.09 Å
Fe ×1 at 0.5347 0.4838 0.6054; neighbours 4 O at 1.90–2.00 Å, 2 F at 2.07–2.23 Å
Fe ×1 at 0.5346 0.4874 0.3935; neighbours 4 O at 1.91–1.95 Å, 2 F at 2.15–2.23 Å
O ×1 at 0.8027 0.1904 0.6024; neighbours 3 Fe at 1.86–1.91 Å
O ×1 at 0.8021 0.1936 0.4016; neighbours 3 Fe at 1.88–1.92 Å
O ×1 at 0.7084 0.7020 0.2955; neighbours 3 Fe at 1.90–1.93 Å
O ×1 at 0.7027 0.7042 0.0967; neighbours 3 Fe at 1.88–1.99 Å
O ×1 at 0.6961 0.6983 0.8957; neighbours 3 Fe at 1.88–1.99 Å
O ×1 at 0.6991 0.6955 0.7090; neighbours 3 Fe at 1.85–1.96 Å
O ×1 at 0.6819 0.6791 0.5016; neighbours 3 Fe at 1.85–1.94 Å
O ×1 at 0.3035 0.3026 0.2972; neighbours 3 Fe at 1.88–1.95 Å
O ×1 at 0.2985 0.3022 0.0968; neighbours 3 Fe at 1.88–1.99 Å
O ×1 at 0.3033 0.3078 0.8956; neighbours 3 Fe at 1.88–1.99 Å
O ×1 at 0.3072 0.3081 0.7079; neighbours 3 Fe at 1.85–2.00 Å
F ×1 at 0.8053 0.1987 0.1983; neighbours 3 Fe at 1.97–2.09 Å
F ×1 at 0.8074 0.1949 0.9968; neighbours 3 Fe at 2.00–2.09 Å
F ×1 at 0.8063 0.1954 0.8005; neighbours 3 Fe at 1.96–2.10 Å
F ×1 at 0.2968 0.2820 0.5029; neighbours 3 Fe at 2.00–2.15 Å
F ×1 at 0.1980 0.8105 0.1991; neighbours 3 Fe at 1.97–2.15 Å
F ×1 at 0.1937 0.8123 0.7991; neighbours 3 Fe at 1.95–2.08 Å
F ×1 at 0.1950 0.8098 0.9969; neighbours 3 Fe at 1.99–2.09 Å
F ×1 at 0.1948 0.8000 0.4038; neighbours 3 Fe at 2.01–2.23 Å
F ×1 at 0.1936 0.7977 0.6013; neighbours 3 Fe at 1.98–2.23 Å
Volume 320.5 Å³ per formula unit, formation energy -1.975 eV/atom

---

Fe3O2F8
Space group C2/m (No. 12), 26 atoms in the conventional cell
Cell: a = 7.505 Å, b = 7.289 Å, c = 7.095 Å, β = 117.94 °
Fe ×2 at 0.0000 0.5000 0.5000; neighbours 2 O at 1.62 Å, 4 F at 1.88 Å
Fe ×4 at 0.2500 0.7500 0.0000; neighbours 6 F at 1.92 Å
O ×4 at 0.8169 0.5000 0.5609; neighbours 1 Fe at 1.62 Å
F ×4 at 0.0000 0.6970 0.0000; neighbours 2 Fe at 1.92 Å
F ×4 at 0.6681 0.5000 0.9230; neighbours 2 Fe at 1.92 Å
F ×8 at 0.1332 0.6854 0.7031; neighbours 2 Fe at 1.88–1.92 Å
Volume 171.4 Å³ per formula unit, formation energy -1.913 eV/atom

---

Fe3O2F4
Space group P1 (No. 1), 18 atoms in the conventional cell
Cell: a = 4.650 Å, b = 5.586 Å, c = 7.735 Å, α = 93.06 °, β = 90.11 °, γ = 90.07 °
Fe ×1 at 0.5088 0.7808 0.0020; neighbours 2 O at 1.85–1.89 Å, 4 F at 2.02–2.09 Å
Fe ×1 at 0.5084 0.4212 0.6537; neighbours 2 O at 1.94–2.02 Å, 4 F at 2.05–2.17 Å
Fe ×1 at 0.4669 0.1053 0.3225; neighbours 2 O at 1.83–1.86 Å, 4 F at 2.00–2.18 Å
Fe ×1 at 0.0089 0.2349 0.9970; neighbours 2 O at 1.96–2.03 Å, 4 F at 2.08–2.17 Å
Fe ×1 at 0.0107 0.5701 0.3542; neighbours 2 O at 1.83–1.89 Å, 4 F at 2.00–2.09 Å
Fe ×1 at 0.9632 0.8962 0.6781; neighbours 2 O at 1.84–1.87 Å, 4 F at 1.98–2.17 Å
O ×1 at 0.7893 0.9492 0.8898; neighbours 3 Fe at 1.84–2.03 Å
O ×1 at 0.8137 0.6188 0.5663; neighbours 3 Fe at 1.87–1.94 Å
O ×1 at 0.3089 0.0463 0.1040; neighbours 3 Fe at 1.86–1.96 Å
O ×1 at 0.3015 0.3755 0.4240; neighbours 3 Fe at 1.83–2.02 Å
F ×1 at 0.8005 0.2939 0.2372; neighbours 3 Fe at 2.00–2.11 Å
F ×1 at 0.7120 0.1061 0.5449; neighbours 3 Fe at 1.98–2.13 Å
F ×1 at 0.6881 0.4595 0.9128; neighbours 3 Fe at 2.07–2.17 Å
F ×1 at 0.7121 0.7875 0.2366; neighbours 3 Fe at 2.04–2.18 Å
F ×1 at 0.2927 0.7151 0.7781; neighbours 3 Fe at 2.01–2.11 Å
F ×1 at 0.2134 0.8769 0.4419; neighbours 3 Fe at 2.00–2.17 Å
F ×1 at 0.1980 0.5630 0.1080; neighbours 3 Fe at 2.09–2.17 Å
F ×1 at 0.2029 0.1997 0.7491; neighbours 3 Fe at 2.05–2.12 Å
Volume 100.3 Å³ per formula unit, formation energy -2.191 eV/atom

---

Fe10O9F11
Space group P1 (No. 1), 30 atoms in the conventional cell
Cell: a = 4.623 Å, b = 4.624 Å, c = 15.235 Å, α = 90.09 °, β = 90.13 °, γ = 91.87 °
Fe ×1 at 0.9845 0.0050 0.3054; neighbours 3 O at 1.91–1.93 Å, 3 F at 2.03–2.09 Å
Fe ×1 at 0.0177 0.0428 0.0938; neighbours 2 O at 1.83–1.85 Å, 4 F at 2.00–2.10 Å
Fe ×1 at 0.9663 0.9781 0.9044; neighbours 2 O at 1.91–2.01 Å, 4 F at 2.03–2.13 Å
Fe ×1 at 0.9934 0.0170 0.6951; neighbours 3 O at 1.90–1.93 Å, 3 F at 2.00–2.10 Å
Fe ×1 at 0.9727 0.0270 0.5001; neighbours 2 O at 1.85 Å, 4 F at 1.99–2.10 Å
Fe ×1 at 0.4787 0.4953 0.2043; neighbours 3 O at 1.90–1.96 Å, 3 F at 2.02–2.10 Å
Fe ×1 at 0.5072 0.5211 0.7957; neighbours 3 O at 1.89–1.98 Å, 3 F at 2.00–2.14 Å
Fe ×1 at 0.5262 0.4762 0.9998; neighbours 3 O at 1.84–1.97 Å, 3 F at 2.07–2.10 Å
Fe ×1 at 0.5187 0.4793 0.6113; neighbours 3 O at 1.88–1.91 Å, 3 F at 2.10–2.14 Å
Fe ×1 at 0.5214 0.4798 0.3885; neighbours 3 O at 1.90 Å, 3 F at 2.08–2.14 Å
O ×1 at 0.8046 0.1998 0.0053; neighbours 3 Fe at 1.83–2.01 Å
O ×1 at 0.8072 0.1964 0.5969; neighbours 3 Fe at 1.85–1.93 Å
O ×1 at 0.8042 0.1919 0.4020; neighbours 3 Fe at 1.86–1.91 Å
O ×1 at 0.6998 0.6985 0.2971; neighbours 3 Fe at 1.90–1.96 Å
O ×1 at 0.6731 0.6781 0.8996; neighbours 3 Fe at 1.89–1.91 Å
O ×1 at 0.7048 0.7064 0.6996; neighbours 3 Fe at 1.89–1.93 Å
O ×1 at 0.2945 0.2944 0.2991; neighbours 3 Fe at 1.90–1.93 Å
O ×1 at 0.3173 0.3180 0.1023; neighbours 3 Fe at 1.85–1.97 Å
O ×1 at 0.3008 0.3002 0.7017; neighbours 3 Fe at 1.88–1.98 Å
F ×1 at 0.8058 0.2005 0.1997; neighbours 3 Fe at 2.03–2.07 Å
F ×1 at 0.7954 0.2000 0.7969; neighbours 3 Fe at 2.00–2.10 Å
F ×1 at 0.7143 0.7094 0.1045; neighbours 3 Fe at 2.06–2.10 Å
F ×1 at 0.6945 0.6883 0.4990; neighbours 3 Fe at 1.99–2.12 Å
F ×1 at 0.2912 0.2849 0.8986; neighbours 3 Fe at 2.03–2.14 Å
F ×1 at 0.3114 0.3052 0.4993; neighbours 3 Fe at 1.99–2.10 Å
F ×1 at 0.1922 0.8152 0.1993; neighbours 3 Fe at 2.02–2.10 Å
F ×1 at 0.1885 0.8027 0.7959; neighbours 3 Fe at 2.00–2.12 Å
F ×1 at 0.2115 0.7914 0.0068; neighbours 3 Fe at 2.00–2.13 Å
F ×1 at 0.1998 0.7969 0.4052; neighbours 3 Fe at 2.07–2.14 Å
F ×1 at 0.2021 0.8005 0.5929; neighbours 3 Fe at 2.07–2.14 Å
Volume 325.5 Å³ per formula unit, formation energy -2.108 eV/atom

---

Fe10O9F11
Space group Pm (No. 6), 30 atoms in the conventional cell
Cell: a = 4.613 Å, b = 15.233 Å, c = 4.635 Å, β = 91.59 °
Fe ×1 at 0.0181 0.5000 0.0191; neighbours 2 O at 1.91–1.94 Å, 4 F at 2.06 Å
Fe ×2 at 0.9673 0.7075 0.9895; neighbours 2 O at 1.86 Å, 4 F at 2.01–2.06 Å
Fe ×2 at 0.9547 0.9020 0.0040; neighbours 3 O at 1.88–1.91 Å, 3 F at 2.04–2.16 Å
Fe ×2 at 0.5156 0.5932 0.5243; neighbours 3 O at 1.90–1.94 Å, 3 F at 2.02–2.17 Å
Fe ×1 at 0.5352 0.0000 0.5011; neighbours 3 O at 1.89 Å, 3 F at 2.11 Å
Fe ×2 at 0.5411 0.7987 0.4969; neighbours 3 O at 1.89 Å, 3 F at 2.09–2.12 Å
O ×2 at 0.8025 0.8005 0.1888; neighbours 3 Fe at 1.86–1.91 Å
O ×1 at 0.7972 0.0000 0.1919; neighbours 3 Fe at 1.88–1.90 Å
O ×1 at 0.7144 0.5000 0.7196; neighbours 3 Fe at 1.90–1.94 Å
O ×2 at 0.6931 0.6977 0.6893; neighbours 3 Fe at 1.86–1.94 Å
O ×2 at 0.6922 0.8993 0.6871; neighbours 3 Fe at 1.88–1.89 Å
O ×1 at 0.3097 0.5000 0.3190; neighbours 3 Fe at 1.91–1.94 Å
F ×2 at 0.8061 0.6044 0.2030; neighbours 3 Fe at 2.01–2.06 Å
F ×2 at 0.2961 0.6994 0.2950; neighbours 3 Fe at 2.05–2.17 Å
F ×2 at 0.2976 0.8995 0.2913; neighbours 3 Fe at 2.04–2.11 Å
F ×2 at 0.1999 0.6061 0.8158; neighbours 3 Fe at 2.02–2.06 Å
F ×1 at 0.1951 0.0000 0.7956; neighbours 3 Fe at 2.11 Å
F ×2 at 0.1989 0.8008 0.7919; neighbours 3 Fe at 2.01–2.16 Å
Volume 325.6 Å³ per formula unit, formation energy -2.123 eV/atom